## Crystal structures of Mg9Sn5 (calculated, from a machine-learned potential, ±7 meV/atom)

A) R3, 329.7 Å³ per formula unit, relative energy 0 meV/atom; a = 13.122 Å, c = 13.267 Å
   Mg: 4 to 5 Sn at 2.85–3.05 Å, 6 to 7 Mg at 3.26–3.52 Å
   Sn: 6 to 9 Mg at 2.85–3.05 Å, 0 to 1 Sn at 3.12 Å

B) R-3, 329.7 Å³ per formula unit, relative energy 0 meV/atom; a = 13.122 Å, c = 13.266 Å
   Mg: 4 to 5 Sn at 2.85–3.05 Å, 6 to 7 Mg at 3.25–3.52 Å
   Sn: 6 to 9 Mg at 2.85–3.05 Å, 0 to 1 Sn at 3.12 Å

## Crystal structures of MgAc2 (±1.9 kJ/mol)

1) Cmcm, 112.5 Å³ per formula unit, energy above the lowest 4.4 kJ/mol; a = 4.076 Å, b = 18.450 Å, c = 5.986 Å
   Ac (0.500, 0.774, 0.250): 2 Mg at 3.52 Å, 10 Ac at 3.73–4.08 Å
   Ac (0.000, 0.584, 0.250): 6 Mg at 3.50–3.63 Å, 8 Ac at 3.98–4.30 Å
   Mg (0.000, 0.930, 0.250): 8 Ac at 3.50–3.63 Å
2) I4/mmm, 112.3 Å³ per formula unit, energy above the lowest 0.0 kJ/mol; a = 4.064 Å, c = 13.603 Å
   Ac (0.000, 0.000, 0.850): 4 Mg at 3.53 Å, 9 Ac at 3.95–4.09 Å
   Mg (0.500, 0.500, 0.000): 8 Ac at 3.53 Å

## Crystal structures of MgAg2

1) Cmcm, 52.0 Å³ per formula unit, energy above the lowest 1.5 kJ/mol; a = 8.829 Å, b = 4.915 Å, c = 4.790 Å
   Mg (0.000, 0.796, 0.750): 10 Ag at 2.81–2.95 Å, 2 Mg at 3.12 Å
   Ag (0.166, 0.692, 0.250): 5 Mg at 2.81–2.95 Å, 7 Ag at 2.87–3.05 Å

2) Cmcm, 51.8 Å³ per formula unit, energy above the lowest 0.0 kJ/mol; a = 3.941 Å, b = 12.610 Å, c = 4.171 Å
   Mg (0.000, 0.908, 0.250): 10 Ag at 2.81–2.93 Å, 2 Mg at 3.12 Å
   Ag (0.500, 0.750, 0.250): 4 Mg at 2.81–2.88 Å, 8 Ag at 2.87–3.00 Å
   Ag (0.000, 0.580, 0.250): 6 Mg at 2.87–2.93 Å, 6 Ag at 2.90–3.00 Å

3) Immm, 51.9 Å³ per formula unit, energy above the lowest 2.0 kJ/mol; a = 3.317 Å, b = 3.389 Å, c = 9.228 Å
   Mg (0.500, 0.500, 0.000): 10 Ag at 2.81–3.10 Å, 4 Mg at 3.32–3.39 Å
   Ag (0.000, 0.000, 0.836): 5 Mg at 2.81–3.10 Å, 9 Ag at 2.85–3.39 Å

## Crystal structures of MgAg2Cd (±0.6 kcal/mol)

1) P4/mmm, 71.5 Å³ per formula unit, energy above the lowest 1.0 kcal/mol
   Mg: 8 Ag at 2.82 Å, 2 Cd at 3.25 Å, 4 Mg at 3.31 Å
   Cd: 8 Ag at 2.89 Å, 2 Mg at 3.25 Å, 4 Cd at 3.31 Å
   Ag: 4 Mg at 2.82 Å, 4 Cd at 2.89 Å, 6 Ag at 3.12–3.39 Å
2) Fm-3m, 71.5 Å³ per formula unit, energy above the lowest 0.0 kcal/mol
   Mg: 8 Ag at 2.85 Å, 6 Cd at 3.29 Å
   Cd: 8 Ag at 2.85 Å, 6 Mg at 3.29 Å
   Ag: 4 Mg at 2.85 Å, 4 Cd at 2.85 Å, 6 Ag at 3.29 Å